Relaxed crystal structure (calculated, from a machine-learned potential, ±0.03 eV/atom)

CeI2O6
Space group P2_1/c (No. 14), 36 atoms in the conventional cell
Cell: a = 7.023 Å, b = 11.313 Å, c = 8.896 Å, β = 128.34 °
Ce ×4 at 0.7863 0.9387 0.2801; neighbours 8 O at 2.00–2.55 Å
I ×4 at 0.2157 0.1074 0.1745; neighbours 3 O at 1.81–1.83 Å
I ×4 at 0.7018 0.2607 0.1562; neighbours 2 O at 1.89 Å
O ×4 at 0.5889 0.1084 0.0477; neighbours 1 I at 1.89 Å, 2 Ce at 2.49–2.52 Å
O ×4 at 0.5343 0.5047 0.2157; neighbours 1 I at 1.81 Å, 1 Ce at 2.39 Å
O ×4 at 0.9274 0.9216 0.0774; neighbours 1 I at 1.83 Å, 1 Ce at 2.55 Å
O ×4 at 0.6294 0.7443 0.3012; neighbours 1 I at 1.83 Å, 1 Ce at 2.52 Å
O ×4 at 0.9414 0.5561 0.0900; neighbours 2 Ce at 2.00–2.25 Å
O ×4 at 0.9377 0.2771 0.1179; neighbours 1 I at 1.90 Å, 1 Ce at 2.40 Å
Volume 138.6 Å³ per formula unit, formation energy -1.384 eV/atom